# Polymorphs of LiV3F10 (computed, machine-learned potential, ±2 kcal/mol)

A) P2_1/m, 171.0 Å³ per formula unit, relative energy 0.0 kcal/mol; a = 6.318 Å, b = 7.485 Å, c = 7.230 Å, β = 90.2 °
   Li: 4 F at 1.90–1.97 Å
   V: 6 to 7 F at 1.91–2.05 Å
   F: 2 V at 1.91–2.05 Å, 0 to 1 Li at 1.90–1.97 Å
B) P2/c, 170.4 Å³ per formula unit, relative energy 1.0 kcal/mol; a = 3.887 Å, b = 5.944 Å, c = 14.754 Å, β = 90.1 °
   Li: 4 F at 1.88–1.95 Å
   V: 7 F at 1.90–2.12 Å
   F: 2 to 3 V at 1.90–2.12 Å, 0 to 1 Li at 1.88–1.95 Å

---

# Polymorphs of LiV3O2F6 (±7 meV/atom)

1) P-1, 128.6 Å³ per formula unit, relative energy 84 meV/atom; a = 5.082 Å, b = 7.057 Å, c = 7.317 Å, α = 78.7 °, β = 88.8 °, γ = 89.4 °
   Li: 5 F at 1.92–2.22 Å, 1 O at 2.07 Å
   V: 1 to 2 O at 1.82–2.04 Å, 4 to 5 F at 1.93–2.07 Å
   O: 2 to 3 V at 1.82–2.04 Å, 0 to 1 Li at 2.07 Å
   F: 0 to 1 Li at 1.92–2.22 Å, 2 to 3 V at 1.93–2.07 Å

2) P2_1/c, 127.3 Å³ per formula unit, relative energy 0 meV/atom; a = 5.466 Å, b = 4.583 Å, c = 10.234 Å, β = 96.7 °
   Li: 6 F at 1.92–2.09 Å
   V: 2 O at 1.90–1.95 Å, 4 F at 1.95–2.01 Å
   O: 3 V at 1.90–1.95 Å
   F: 2 V at 1.95–2.01 Å, 1 Li at 1.92–2.09 Å

3) P-3m1, 133.8 Å³ per formula unit, relative energy 105 meV/atom; a = 5.918 Å, c = 4.412 Å
   Li: 6 F at 2.07 Å
   V: 2 O at 1.92 Å, 4 F at 2.00 Å
   O: 3 V at 1.92 Å
   F: 2 V at 2.00 Å, 1 Li at 2.07 Å

---

# Polymorphs of LiV3O4F2

A) Pnma, 101.8 Å³ per formula unit, relative energy 0 meV/atom; a = 10.000 Å, b = 8.488 Å, c = 4.800 Å
   Li: 4 O at 1.76–1.93 Å
   V: 4 O at 1.94–2.01 Å, 2 F at 2.08–2.10 Å
   O: 1 Li at 1.76–1.93 Å, 3 V at 1.94–2.01 Å
   F: 3 V at 2.08–2.10 Å

B) P1, 102.5 Å³ per formula unit, relative energy 16 meV/atom; a = 5.033 Å, b = 5.057 Å, c = 5.411 Å, α = 116.6 °, β = 91.4 °, γ = 118.9 °
   Li: 2 F at 1.98 Å, 3 O at 2.00–2.33 Å
   V: 4 O at 1.87–2.02 Å, 2 F at 2.09–2.22 Å, 0 to 1 V at 2.82 Å
   O: 3 V at 1.87–2.02 Å, 0 to 1 Li at 2.00–2.33 Å
   F: 1 Li at 1.98 Å, 3 V at 2.09–2.22 Å

---

# Polymorphs of LiV3O5F3

A) Cc, 121.4 Å³ per formula unit, energy above the lowest 6 meV/atom; a = 8.900 Å, b = 10.958 Å, c = 4.983 Å, β = 91.5 °
   Li: 3 F at 1.93–2.01 Å, 3 O at 2.13–2.19 Å
   V: 4 O at 1.66–2.05 Å, 2 F at 1.96–2.11 Å, 0 to 2 V at 2.75 Å
   O: 2 to 3 V at 1.66–2.05 Å, 0 to 1 Li at 2.13–2.19 Å
   F: 1 Li at 1.93–2.01 Å, 2 V at 1.96–2.11 Å
B) Cc, 120.9 Å³ per formula unit, energy above the lowest 0 meV/atom; a = 8.901 Å, b = 10.899 Å, c = 4.988 Å, β = 91.4 °
   Li: 3 F at 1.93–2.04 Å, 3 O at 2.10–2.22 Å
   V: 3 to 5 O at 1.67–2.04 Å, 1 to 3 F at 1.96–2.13 Å
   O: 2 to 3 V at 1.67–2.04 Å, 0 to 1 Li at 2.10–2.22 Å
   F: 1 Li at 1.93–2.04 Å, 2 V at 1.96–2.13 Å
C) P1, 140.5 Å³ per formula unit, energy above the lowest 47 meV/atom; a = 3.766 Å, b = 6.363 Å, c = 12.123 Å, α = 104.7 °, β = 90.4 °, γ = 90.9 °
   Li: 2 F at 1.83–1.89 Å, 2 O at 1.97–2.17 Å
   V: 3 to 5 O at 1.59–2.28 Å, 1 to 3 F at 1.82–2.32 Å, 0 to 1 V at 2.86 Å
   O: 1 to 4 V at 1.59–2.28 Å, 0 to 1 Li at 1.97–2.17 Å
   F: 0 to 1 Li at 1.83–1.89 Å, 1 to 3 V at 1.82–2.32 Å

---

# Polymorphs of LiV4Ge4O16 (±16 kJ/mol)

1) P2, 228.7 Å³ per formula unit, relative energy 5.3 kJ/mol
   Li: 6 O at 1.83–2.00 Å, 2 Ge at 2.20 Å
   V: 6 O at 1.85–2.04 Å, 2 V at 2.71–2.80 Å
   Ge: 6 O at 1.82–1.97 Å, 0 to 2 Li at 2.20 Å
   O: 1 to 2 Ge at 1.82–1.97 Å, 1 to 2 V at 1.85–2.04 Å, 0 to 1 Li at 1.83–2.00 Å

2) P1, 227.6 Å³ per formula unit, relative energy 0.0 kJ/mol
   Li: 6 O at 1.84–2.03 Å
   V: 6 O at 1.85–2.02 Å, 2 V at 2.64–2.85 Å
   Ge: 6 O at 1.87–1.96 Å
   O: 1 to 2 V at 1.85–2.02 Å, 1 to 2 Ge at 1.87–1.96 Å, 0 to 1 Li at 1.84–2.03 Å

---

# Polymorphs of LiV4O10 (±7 meV/atom)

A) P1, 176.5 Å³ per formula unit, relative energy 0 meV/atom
   Li: 4 O at 1.85–2.12 Å
   V: 5 to 6 O at 1.58–2.72 Å
   O: 1 to 4 V at 1.58–2.72 Å, 0 to 2 Li at 1.85–2.12 Å
B) P1, 203.3 Å³ per formula unit, relative energy 50 meV/atom
   Li: 6 O at 2.05–2.31 Å
   V: 4 to 6 O at 1.59–2.72 Å
   O: 1 to 3 V at 1.59–2.72 Å, 0 to 1 Li at 2.05–2.31 Å
C) P1, 205.1 Å³ per formula unit, relative energy 50 meV/atom
   Li: 4 O at 1.92–1.98 Å
   V: 4 to 5 O at 1.58–2.00 Å
   O: 1 to 3 V at 1.58–2.00 Å, 0 to 1 Li at 1.92–1.98 Å